## Polymorphs of Be3Co (computed, machine-learned potential, ±7 meV/atom)

a) I4/mmm, 33.2 Å³ per formula unit, relative energy 0 meV/atom; a = 3.087 Å, c = 6.970 Å
   Be (0.000, 0.500, 0.250): 8 Be at 2.18–2.33 Å, 4 Co at 2.33 Å
   Be (0.500, 0.500, 0.000): 4 Co at 2.18 Å, 8 Be at 2.33 Å
   Co (0.500, 0.500, 0.500): 12 Be at 2.18–2.33 Å, 4 Co at 3.09 Å
b) P6_3/mmc, 33.2 Å³ per formula unit, relative energy 3 meV/atom; a = 4.577 Å, c = 3.661 Å
   Be (0.167, 0.334, 0.250): 4 Co at 2.26–2.29 Å, 8 Be at 2.26–2.29 Å
   Co (0.333, 0.667, 0.750): 12 Be at 2.26–2.29 Å, 6 Co at 3.21 Å

* * *

## Polymorphs of Be2CoN2O6F8 (±12 kJ/mol)

A) P1, 277.4 Å³ per formula unit, relative energy 144.7 kJ/mol; a = 4.375 Å, b = 9.096 Å, c = 14.167 Å, α = 90.9 °, β = 92.2 °, γ = 99.9 °
   Be: 3 to 4 F at 1.43–1.63 Å, 0 to 1 O at 1.68 Å
   Co: 4 O at 1.60–1.93 Å
   N: 2 F at 1.33–1.36 Å
   O: 0 to 1 Co at 1.60–1.93 Å, 0 to 1 Be at 1.68 Å, 0 to 1 O at 1.21–1.30 Å
   F: 0 to 1 N at 1.33–1.36 Å, 0 to 2 Be at 1.43–1.63 Å
B) P1, 292.9 Å³ per formula unit, relative energy 0.0 kJ/mol; a = 7.381 Å, b = 7.650 Å, c = 10.881 Å, α = 82.0 °, β = 77.7 °, γ = 78.9 °
   Be: 2 to 3 F at 1.40–1.66 Å, 0 to 1 O at 1.49–1.55 Å
   Co: 2 O at 1.61–1.72 Å, 2 F at 1.92–2.01 Å
   N: 2 F at 1.33–1.37 Å
   O: 0 to 1 O at 1.20 Å, 0 to 1 Be at 1.49–1.55 Å, 0 to 1 Co at 1.61–1.72 Å
   F: 0 to 1 N at 1.33–1.37 Å, 0 to 2 Be at 1.40–1.66 Å, 0 to 1 Co at 1.92–2.01 Å

* * *

## Polymorphs of BeCrFe2 (±7 meV/atom)

A) Fm-3m, 40.3 Å³ per formula unit, energy above the lowest 0 meV/atom; a = 5.444 Å
   Be (0.500, 0.500, 0.000): 8 Fe at 2.36 Å, 6 Cr at 2.72 Å
   Cr (0.500, 0.500, 0.500): 8 Fe at 2.36 Å, 6 Be at 2.72 Å
   Fe (0.250, 0.750, 0.750): 4 Be at 2.36 Å, 4 Cr at 2.36 Å, 6 Fe at 2.72 Å
B) Pm, 42.7 Å³ per formula unit, energy above the lowest 100 meV/atom; a = 2.408 Å, b = 3.904 Å, c = 4.634 Å, β = 101.2 °
   Be (0.607, 0.000, 0.761): 8 Fe at 2.34–2.89 Å, 4 Cr at 2.46–2.72 Å
   Cr (0.896, 0.500, 0.502): 8 Fe at 2.30–2.83 Å, 2 Cr at 2.41 Å, 4 Be at 2.46–2.72 Å
   Fe (0.136, 0.000, 0.252): 4 Be at 2.38–2.89 Å, 4 Cr at 2.40–2.77 Å, 6 Fe at 2.41–2.81 Å
   Fe (0.361, 0.500, 0.986): 4 Cr at 2.30–2.83 Å, 4 Be at 2.34–2.73 Å, 6 Fe at 2.41–2.81 Å

* * *

## BeM3CrS7, M = La, Ce, Pr, Nd, Sm, Gd and Dy, space group P6_3 (No. 173) (±0.7 kcal/mol per atom)

compound	a (Å)	c (Å)	volume per formula unit (Å³)	M–S distance (Å)	formation energy (kcal/mol)
BeLa3CrS7	10.074	5.940	261.0	2.78	-537
BeCe3CrS7	9.925	5.932	253.0	2.75	-532
BePr3CrS7	9.854	5.925	249.1	2.73	-525
BeNd3CrS7	9.788	5.940	246.4	2.72	-524
BeSm3CrS7	9.689	5.947	241.7	2.70	-518
BeGd3CrS7	9.570	5.971	236.8	2.68	-516
BeDy3CrS7	9.520	5.950	233.5	2.66	-520

* * *

## Crystal structures (±0.05 eV per atom)

### CsBe2F5
Space group P4_132 (No. 213), 32 atoms in the conventional cell
Cell: a = 7.850 Å
Cs ×4 at 0.8750 0.1250 0.6250; neighbours 12 F at 3.23–3.32 Å
Be ×8 at 0.1053 0.1053 0.1053; neighbours 4 F at 1.48–1.56 Å
F ×12 at 0.6250 0.4567 0.7067; neighbours 2 Be at 1.56 Å, 2 Cs at 3.32 Å
F ×8 at 0.9966 0.9966 0.9966; neighbours 1 Be at 1.48 Å, 3 Cs at 3.23 Å
Volume 121.0 Å³ per formula unit, formation energy -28.01 eV per formula unit

---

### LiMg2Rh
Space group Fm-3m (No. 225), 16 atoms in the conventional cell
Cell: a = 6.330 Å
Li ×4 at 0.5000 0.5000 0.5000; neighbours 8 Mg at 2.74 Å, 6 Rh at 3.17 Å
Mg ×8 at 0.7500 0.2500 0.7500; neighbours 4 Rh at 2.74 Å, 4 Li at 2.74 Å, 6 Mg at 3.17 Å
Rh ×4 at 0.5000 0.0000 0.5000; neighbours 8 Mg at 2.74 Å, 6 Li at 3.17 Å
Volume 63.4 Å³ per formula unit, formation energy -1.24 eV per formula unit
Same arrangement of atoms: LiPd2Al, Ti2FeCo, V2MoRu, Hf2NbIr

* * *

## Crystal structures (±1.2 kcal/mol per atom)

Be2NiCu
Space group Fm-3m (No. 225), 16 atoms in the conventional cell
Cell: a = 5.289 Å
Be ×8 at 0.2500 0.2500 0.2500; neighbours 4 Ni at 2.29 Å, 4 Cu at 2.29 Å
Cu ×4 at 0.5000 0.0000 0.0000; neighbours 8 Be at 2.29 Å, 6 Ni at 2.64 Å
Ni ×4 at 0.5000 0.5000 0.0000; neighbours 8 Be at 2.29 Å, 6 Cu at 2.64 Å
Volume 37.0 Å³ per formula unit, formation energy -22 kcal/mol
Same arrangement of atoms: Li2EuIn, Li2CdSn, LuCdHg2, PrCdHg2

---

BeCuO3
Space group Amm2 (No. 38), 10 atoms in the conventional cell
Cell: a = 2.736 Å, b = 5.105 Å, c = 8.578 Å
Be ×2 at 0.5000 0.5000 0.0584; neighbours 4 O at 1.61 Å
Cu ×2 at 0.0000 0.5000 0.6612; neighbours 4 O at 1.82 Å
O ×4 at 0.5000 0.7644 0.1610; neighbours 1 Be at 1.61 Å, 2 Cu at 1.82 Å
O ×2 at 0.0000 0.5000 0.9585; neighbours 2 Be at 1.61 Å
Volume 59.9 Å³ per formula unit, formation energy -135 kcal/mol

---

Be3Cu2Si3O12
Space group P2_1/c (No. 14), 80 atoms in the conventional cell
Cell: a = 7.851 Å, b = 7.597 Å, c = 15.534 Å, β = 119.36 °
Be ×4 at 0.3585 0.3389 0.7647; neighbours 4 O at 1.60–1.67 Å
Be ×4 at 0.9744 0.1445 0.4044; neighbours 4 O at 1.60–1.72 Å
Be ×4 at 0.2891 0.6473 0.4135; neighbours 4 O at 1.55–1.75 Å
Cu ×4 at 0.3474 0.9538 0.0922; neighbours 6 O at 1.92–2.37 Å
Cu ×4 at 0.6876 0.0674 0.4340; neighbours 6 O at 1.96–2.47 Å
Si ×4 at 0.3569 0.7023 0.7776; neighbours 4 O at 1.59–1.71 Å
Si ×4 at 0.3206 0.2273 0.9302; neighbours 4 O at 1.59–1.70 Å
Si ×4 at 0.9468 0.7298 0.9016; neighbours 4 O at 1.60–1.65 Å
O ×4 at 0.7962 0.6184 0.0530; neighbours 1 Si at 1.59 Å, 1 Be at 1.60 Å, 1 Cu at 2.14 Å
O ×4 at 0.4210 0.5133 0.8303; neighbours 1 Be at 1.60 Å, 1 Si at 1.61 Å, 1 Cu at 2.01 Å
O ×4 at 0.2764 0.0395 0.9624; neighbours 1 Si at 1.61 Å, 1 Be at 1.64 Å, 1 Cu at 1.92 Å
O ×4 at 0.8500 0.5325 0.8825; neighbours 1 Be at 1.60 Å, 1 Si at 1.64 Å, 1 Cu at 1.96 Å
O ×4 at 0.7664 0.6302 0.3518; neighbours 1 Be at 1.60 Å, 1 Si at 1.63 Å, 1 Cu at 2.03 Å
O ×4 at 0.9149 0.2506 0.4774; neighbours 1 Be at 1.64 Å, 1 Si at 1.65 Å, 2 Cu at 2.10–2.37 Å
O ×4 at 0.5986 0.1380 0.1483; neighbours 1 Si at 1.59 Å, 1 Be at 1.59 Å, 1 Cu at 2.22 Å
O ×4 at 0.8861 0.2098 0.8071; neighbours 1 Si at 1.71 Å, 1 Be at 1.72 Å
O ×4 at 0.2442 0.2089 0.8074; neighbours 1 Be at 1.67 Å, 1 Si at 1.70 Å
O ×4 at 0.0921 0.7516 0.8578; neighbours 1 Be at 1.55 Å, 1 Si at 1.60 Å
O ×4 at 0.5533 0.2168 0.7972; neighbours 1 Si at 1.63 Å, 1 Be at 1.64 Å, 2 Cu at 1.98–2.47 Å
O ×4 at 0.5561 0.2535 0.9747; neighbours 1 Si at 1.64 Å, 1 Be at 1.75 Å, 2 Cu at 1.99–2.21 Å
Volume 201.9 Å³ per formula unit, formation energy -1056 kcal/mol

* * *

## Polymorphs of LiBe4Er4Si2O14 (±7 meV/atom)

A) Cm, 254.5 Å³ per formula unit, energy above the lowest 34 meV/atom; a = 10.308 Å, b = 10.228 Å, c = 4.831 Å, β = 91.7 °
   Li: 5 O at 1.87–2.16 Å
   Er: 8 O at 2.24–2.84 Å
   Be: 4 O at 1.56–1.72 Å
   Si: 4 O at 1.62 Å
   O: 1 to 2 Be at 1.56–1.72 Å, 0 to 1 Li at 1.87–2.16 Å, 2 to 3 Er at 2.24–2.84 Å, 0 to 1 Si at 1.62 Å
B) Cm, 260.9 Å³ per formula unit, energy above the lowest 76 meV/atom; a = 10.558 Å, b = 10.238 Å, c = 4.832 Å, β = 92.2 °
   Li: 4 O at 1.60–1.77 Å
   Er: 8 O at 2.22–3.07 Å
   Be: 4 O at 1.47–1.76 Å
   Si: 4 O at 1.62–1.65 Å
   O: 1 to 2 Be at 1.47–1.76 Å, 2 to 3 Er at 2.22–3.07 Å, 0 to 1 Li at 1.60–1.77 Å, 0 to 1 Si at 1.62–1.65 Å
C) P-4, 253.7 Å³ per formula unit, energy above the lowest 0 meV/atom; a = 7.314 Å, c = 4.743 Å
   Li: 4 O at 1.89 Å
   Er: 8 O at 2.24–2.72 Å
   Be: 4 O at 1.56–1.75 Å
   Si: 4 O at 1.63 Å
   O: 1 to 2 Be at 1.56–1.75 Å, 2 to 3 Er at 2.24–2.72 Å, 0 to 1 Si at 1.63 Å, 0 to 1 Li at 1.89 Å

* * *

## Polymorphs of Na2BeF4 (±1.1 kcal/mol)

1) Pnma, 85.4 Å³ per formula unit, energy above the lowest 0.0 kcal/mol
   Na: 6 F at 2.23–2.35 Å
   Na: 6 F at 2.23–2.31 Å
   Be: 4 F at 1.54–1.56 Å
   F: 1 Be at 1.55 Å, 3 Na at 2.29–2.35 Å
   F: 1 Be at 1.54 Å, 3 Na at 2.29–2.34 Å
   F: 1 Be at 1.56 Å, 3 Na at 2.23 Å

2) P2_1/c, 84.1 Å³ per formula unit, energy above the lowest 0.6 kcal/mol
   Na: 7 F at 2.25–2.50 Å
   Na: 6 F at 2.24–2.42 Å
   Be: 4 F at 1.52–1.56 Å
   F: 1 Be at 1.56 Å, 4 Na at 2.26–2.47 Å
   F: 1 Be at 1.54 Å, 3 Na at 2.25–2.50 Å
   F: 1 Be at 1.52 Å, 3 Na at 2.24–2.39 Å
   F: 1 Be at 1.55 Å, 3 Na at 2.25–2.32 Å

* * *

## Coordination of Be by F alone, 199 crystal sites

| neighbours | share |
| --- | --- |
| 3 | 11% |
| 4 | 88% |
| other | 1% |

* * *

## Q2BeF4, Q = K, Rb and Cs, space group Pnma (No. 62) (±0.03 eV per atom)

- K2BeF4: a 7.234 Å, b 5.590 Å, c 9.760 Å, volume per formula unit 98.7 Å³, Q–F distance 2.62 Å, formation energy from the elements -23.52 eV per formula unit
- Rb2BeF4: a 7.615 Å, b 5.797 Å, c 10.108 Å, volume per formula unit 111.6 Å³, Q–F distance 2.76 Å, formation energy from the elements -23.46 eV per formula unit
- Cs2BeF4: a 8.070 Å, b 6.079 Å, c 10.617 Å, volume per formula unit 130.2 Å³, Q–F distance 2.95 Å, formation energy from the elements -23.49 eV per formula unit